# Crystal structure (calculated, machine-learned potential, ±0.03 eV/atom)

TlHoMo2O8
Space group Pbcn (No. 60), 48 atoms in the conventional cell
Cell: a = 5.060 Å, b = 18.642 Å, c = 7.909 Å
Ho ×4 at 0.5000 0.4946 0.7500; neighbours 8 O at 2.27–2.49 Å
Tl ×4 at 0.5000 0.7277 0.7500; neighbours 6 O at 2.76–2.90 Å
Mo ×8 at 0.5216 0.0984 0.5161; neighbours 6 O at 1.72–2.71 Å
O ×8 at 0.6055 0.1841 0.9782; neighbours 1 Mo at 1.72 Å, 2 Tl at 2.76–2.81 Å
O ×8 at 0.7693 0.4027 0.8382; neighbours 1 Mo at 1.76 Å, 1 Ho at 2.30 Å
O ×8 at 0.7498 0.4669 0.5054; neighbours 2 Mo at 1.85–2.71 Å, 2 Ho at 2.37–2.49 Å
O ×8 at 0.7418 0.0912 0.6927; neighbours 2 Mo at 1.79–2.66 Å, 1 Ho at 2.27 Å, 1 Tl at 2.90 Å
Volume 186.5 Å³ per formula unit, formation energy -2.352 eV/atom